## Mixtures of solids and their lowest-energy products at 0 K (calculated, machine-learned potential)

CeSe2 + MoSe2: no products of lower energy found

2 Zr3N4 + 5 Tb ⟶ 5 TbN + 3 Zr2N
Formation energies (kJ/mol): Zr3N4 -1137.0; Tb 0.0; TbN -352.7; Zr2N -386.2.
ΔE = 5×(-352.7) + 3×(-386.2) − 2×(-1137.0) − 5×(0.0) ≈ -648 ± 150 kJ/mol

3 OsO2 + 4 Ho ⟶ 3 Os + 2 Ho2O3
Formation energies (kJ/mol): OsO2 -285; Ho 0; Os 0; Ho2O3 -1888.
ΔE = 3×(0) + 2×(-1888) − 3×(-285) − 4×(0) = -2921 ± 20 kJ/mol


## Numbers of Se neighbours of Ce, 88 sites with Se alone

neighbours,share
6,14%
7,17%
8,55%
9,14%
other,1%


## Relaxed crystal structures (±0.03 eV per atom)

### CeSe2
Space group C2/m (No. 12), 12 atoms in the conventional cell
Cell: a = 13.293 Å, b = 4.170 Å, c = 6.529 Å, β = 95.09 °
Ce ×4 at 0.8712 0.5000 0.1564; neighbours 6 Se at 2.70–2.94 Å
Se ×2 at 0.0000 0.0000 0.0000; neighbours 4 Ce at 2.94 Å
Se ×2 at 0.0000 0.5000 0.5000; neighbours 2 Ce at 2.70 Å
Se ×4 at 0.2405 0.5000 0.2426; neighbours 3 Ce at 2.80–2.88 Å
Volume 90.1 Å³ per formula unit, formation energy -4.61 eV per formula unit

### CeSe2
Space group Cmcm (No. 63), 12 atoms in the conventional cell
Cell: a = 4.246 Å, b = 13.273 Å, c = 5.520 Å
Ce ×4 at 0.5000 0.8625 0.7500; neighbours 8 Se at 2.91–3.12 Å
Se ×4 at 0.0000 0.7122 0.7500; neighbours 4 Ce at 2.91–2.93 Å
Se ×4 at 0.5000 0.5000 0.5000; neighbours 2 Se at 2.76 Å, 4 Ce at 3.12 Å
Volume 77.8 Å³ per formula unit, formation energy -5.68 eV per formula unit


## Mixtures of solids and their lowest-energy products at 0 K

CeSe2 + EuSe: no products of lower energy found
2 MnO + Np = 2 Mn + NpO2   -276 ± 10 kJ/mol
EuF3 + BF3: no products of lower energy found